## Relaxed crystal structure (calculated, from a machine-learned potential, ±0.7 kcal/mol per atom)

Ca10AlTi8TaSi10O50
Space group P-1 (No. 2), 80 atoms in the conventional cell
Cell: a = 6.531 Å, b = 7.038 Å, c = 21.905 Å, α = 86.80 °, β = 81.65 °, γ = 66.20 °
Ca ×2 at 0.1688 0.2630 0.6672; neighbours 8 O at 2.26–3.13 Å
Ca ×2 at 0.6355 0.7438 0.7331; neighbours 7 O at 2.26–2.67 Å
Ca ×2 at 0.7650 0.2394 0.4671; neighbours 8 O at 2.26–3.13 Å
Ca ×2 at 0.9733 0.2219 0.0669; neighbours 8 O at 2.26–3.04 Å
Ca ×2 at 0.4348 0.7698 0.1319; neighbours 8 O at 2.27–3.02 Å
Ta ×1 at 0.5000 0.5000 0.0000; neighbours 6 O at 1.89–2.03 Å
Ti ×2 at 0.1025 0.5180 0.8027; neighbours 6 O at 1.75–2.03 Å
Ti ×2 at 0.1030 0.0186 0.7978; neighbours 6 O at 1.75–2.02 Å
Ti ×2 at 0.7009 0.4854 0.5982; neighbours 6 O at 1.75–2.03 Å
Ti ×2 at 0.6991 0.9855 0.6020; neighbours 6 O at 1.75–2.02 Å
Al ×1 at 0.5000 0.0000 0.0000; neighbours 6 O at 1.82–1.97 Å
Si ×2 at 0.1642 0.7534 0.6731; neighbours 4 O at 1.63 Å
Si ×2 at 0.6393 0.2496 0.7274; neighbours 4 O at 1.63 Å
Si ×2 at 0.7646 0.7476 0.4729; neighbours 4 O at 1.63 Å
Si ×2 at 0.9543 0.7527 0.0727; neighbours 4 O at 1.62–1.64 Å
Si ×2 at 0.4317 0.2451 0.1268; neighbours 4 O at 1.62–1.65 Å
O ×2 at 0.4321 0.4091 0.7745; neighbours 1 Si at 1.63 Å, 1 Ti at 1.98 Å, 1 Ca at 2.43 Å
O ×2 at 0.2485 0.8845 0.7154; neighbours 1 Si at 1.63 Å, 1 Ti at 2.00 Å, 2 Ca at 2.40–2.68 Å
O ×2 at 0.1146 0.2536 0.7715; neighbours 2 Ti at 1.75–1.99 Å, 1 Ca at 2.26 Å
O ×2 at 0.0418 0.6212 0.7161; neighbours 1 Si at 1.64 Å, 1 Ti at 2.03 Å, 2 Ca at 2.41–2.56 Å
O ×2 at 0.8027 0.0866 0.7734; neighbours 1 Si at 1.63 Å, 1 Ti at 1.97 Å, 1 Ca at 2.40 Å
O ×2 at 0.0012 0.9137 0.6266; neighbours 1 Si at 1.63 Å, 1 Ti at 1.98 Å, 1 Ca at 2.39 Å
O ×2 at 0.7617 0.3824 0.6847; neighbours 1 Si at 1.64 Å, 1 Ti at 2.03 Å, 2 Ca at 2.42–2.57 Å
O ×2 at 0.6864 0.7509 0.6288; neighbours 2 Ti at 1.75–1.98 Å, 1 Ca at 2.26 Å
O ×2 at 0.0271 0.4133 0.5737; neighbours 1 Si at 1.63 Å, 1 Ti at 1.98 Å, 1 Ca at 2.38 Å
O ×2 at 0.5554 0.1190 0.6847; neighbours 1 Si at 1.63 Å, 1 Ti at 2.01 Å, 2 Ca at 2.39–2.67 Å
O ×2 at 0.8457 0.8804 0.5158; neighbours 1 Si at 1.64 Å, 1 Ti at 2.02 Å, 2 Ca at 2.41–2.57 Å
O ×2 at 0.3714 0.5912 0.6264; neighbours 1 Si at 1.63 Å, 1 Ti at 1.98 Å, 2 Ca at 2.41–3.13 Å
O ×2 at 0.7148 0.2503 0.5714; neighbours 2 Ti at 1.75–1.98 Å, 1 Ca at 2.26 Å
O ×2 at 0.6395 0.6170 0.5153; neighbours 1 Si at 1.63 Å, 1 Ti at 2.01 Å, 2 Ca at 2.40–2.67 Å
O ×2 at 0.3974 0.0909 0.5736; neighbours 1 Si at 1.63 Å, 1 Ti at 1.99 Å, 2 Ca at 2.41–3.13 Å
O ×2 at 0.2242 0.4057 0.1736; neighbours 1 Si at 1.63 Å, 1 Ti at 1.97 Å, 1 Ca at 2.38 Å
O ×2 at 0.0446 0.8770 0.1160; neighbours 1 Si at 1.64 Å, 1 Ti at 2.02 Å, 2 Ca at 2.42–2.49 Å
O ×2 at 0.9081 0.2476 0.1709; neighbours 2 Ti at 1.75–1.98 Å, 1 Ca at 2.26 Å
O ×2 at 0.8385 0.6146 0.1147; neighbours 1 Si at 1.63 Å, 1 Ti at 2.00 Å, 2 Ca at 2.39–2.76 Å
O ×2 at 0.5949 0.0833 0.1729; neighbours 1 Si at 1.63 Å, 1 Ti at 2.00 Å, 2 Ca at 2.43–3.02 Å
O ×2 at 0.7939 0.9173 0.0275; neighbours 1 Si at 1.62 Å, 1 Al at 1.94 Å, 2 Ca at 2.38–3.04 Å
O ×2 at 0.5557 0.3821 0.0855; neighbours 1 Si at 1.65 Å, 1 Ta at 2.03 Å, 2 Ca at 2.47–2.73 Å
O ×2 at 0.4872 0.7552 0.0273; neighbours 1 Al at 1.82 Å, 1 Ta at 1.89 Å, 1 Ca at 2.27 Å
O ×2 at 0.8338 0.4047 0.9750; neighbours 1 Si at 1.64 Å, 1 Ta at 2.00 Å, 1 Ca at 2.42 Å
O ×2 at 0.3529 0.1174 0.0825; neighbours 1 Si at 1.62 Å, 1 Al at 1.97 Å, 2 Ca at 2.36–2.50 Å
Volume 911.4 Å³ per formula unit, formation energy -6249 kcal/mol